Crystal structures (computed, ±0.03 eV/atom)

### Ge11N11O5
Space group R3m (No. 160), 81 atoms in the conventional cell
Cell: a = 5.820 Å, c = 28.416 Å
Ge ×9 at 0.3225 0.1612 0.2273; neighbours 3 O at 1.91–2.10 Å, 3 N at 1.95 Å, 2 Ge at 2.82 Å
Ge ×3 at 0.0000 0.0000 0.3115; neighbours 3 O at 1.93 Å, 3 N at 1.98 Å
Ge ×3 at 0.0000 0.0000 0.0023; neighbours 3 N at 1.88 Å, 1 O at 1.89 Å
Ge ×3 at 0.0000 0.0000 0.1229; neighbours 4 N at 1.87 Å
Ge ×9 at 0.0003 0.5002 0.0630; neighbours 1 O at 1.92 Å, 5 N at 1.99–2.01 Å
Ge ×3 at 0.6667 0.3333 0.1460; neighbours 6 N at 1.99–2.03 Å
Ge ×3 at 0.3333 0.6667 0.1681; neighbours 4 N at 1.91 Å
N ×3 at 0.0000 0.0000 0.1891; neighbours 4 Ge at 1.88–1.95 Å
N ×9 at 0.9769 0.4885 0.1913; neighbours 4 Ge at 1.91–2.03 Å
N ×9 at 0.8229 0.6458 0.1032; neighbours 4 Ge at 1.87–1.99 Å
N ×9 at 0.6421 0.8210 0.0211; neighbours 4 Ge at 1.88–2.01 Å
N ×3 at 0.3333 0.6667 0.1006; neighbours 4 Ge at 1.92–1.99 Å
O ×9 at 0.1441 0.2883 0.2669; neighbours 3 Ge at 1.91–1.93 Å
O ×3 at 0.6667 0.3333 0.2690; neighbours 4 Ge at 1.89–2.10 Å
O ×3 at 0.6667 0.3333 0.0307; neighbours 3 Ge at 1.92 Å
Volume 277.8 Å³ per formula unit, formation energy −0.511 eV/atom

### SiGeN2O
Space group Cm (No. 8), 20 atoms in the conventional cell
Cell: a = 5.601 Å, b = 9.044 Å, c = 4.968 Å, β = 90.49 °
Si ×4 at 0.1590 0.8269 0.5915; neighbours 1 O at 1.62 Å, 3 N at 1.71–1.74 Å
Ge ×4 at 0.8522 0.8222 0.0869; neighbours 1 O at 1.75 Å, 3 N at 1.81 Å
N ×4 at 0.1403 0.2006 0.2516; neighbours 1 Si at 1.71 Å, 2 Ge at 1.81 Å
N ×4 at 0.8896 0.7745 0.7327; neighbours 2 Si at 1.73 Å, 1 Ge at 1.83 Å
O ×2 at 0.2399 0.5000 0.1391; neighbours 2 Ge at 1.75 Å
O ×2 at 0.6972 0.5000 0.6675; neighbours 2 Si at 1.62 Å
Volume 62.9 Å³ per formula unit, formation energy −1.272 eV/atom